## Crystal structures (computed, from a machine-learned potential, ±0.03 eV per atom)

### TbErO3
Space group Pnma (No. 62), 20 atoms in the conventional cell
Cell: a = 5.904 Å, b = 8.337 Å, c = 5.638 Å
Tb ×4 at 0.4453 0.7500 0.0200; neighbours 8 O at 2.24–3.09 Å
Er ×4 at 0.0000 0.0000 0.0000; neighbours 6 O at 2.20–2.29 Å
O ×4 at 0.9208 0.2500 0.1479; neighbours 2 Tb at 2.24–2.36 Å, 2 Er at 2.29 Å
O ×8 at 0.6903 0.5792 0.1867; neighbours 2 Er at 2.20–2.21 Å, 3 Tb at 2.24–3.09 Å
Volume 69.4 Å³ per formula unit, formation energy -19.11 eV per formula unit

### TbErO3
Space group R3 (No. 146), 15 atoms in the conventional cell
Cell: a = 5.573 Å, c = 8.134 Å
Tb ×3 at 0.3333 0.6667 0.5754; neighbours 6 O at 2.26–2.36 Å
Er ×3 at 0.3333 0.6667 0.1611; neighbours 6 O at 2.21–2.33 Å
O ×9 at 0.0461 0.3697 0.3656; neighbours 2 Er at 2.21–2.33 Å, 2 Tb at 2.26–2.36 Å
Volume 73.0 Å³ per formula unit, formation energy -18.46 eV per formula unit
Same arrangement of atoms: EuErO3, EuLuO3, NdInO3, YbTmO3

### Er2Te5O13
Space group P-1 (No. 2), 40 atoms in the conventional cell
Cell: a = 6.914 Å, b = 8.573 Å, c = 10.504 Å, α = 88.84 °, β = 86.67 °, γ = 74.94 °
Er ×2 at 0.5537 0.5269 0.1798; neighbours 8 O at 2.28–2.58 Å
Er ×2 at 0.9974 0.7373 0.2379; neighbours 7 O at 2.18–2.73 Å
Te ×2 at 0.1571 0.8051 0.6365; neighbours 3 O at 1.85–1.94 Å
Te ×2 at 0.2760 0.3925 0.4845; neighbours 3 O at 1.86–1.91 Å
Te ×2 at 0.7085 0.1201 0.0255; neighbours 3 O at 1.87–1.93 Å
Te ×2 at 0.5654 0.0969 0.6975; neighbours 4 O at 1.86–2.12 Å
Te ×2 at 0.8780 0.6521 0.8884; neighbours 3 O at 1.86–1.96 Å
O ×2 at 0.6624 0.4877 0.3842; neighbours 1 Te at 1.87 Å, 1 Er at 2.31 Å
O ×2 at 0.0477 0.3483 0.5641; neighbours 1 Te at 1.86 Å, 1 Er at 2.22 Å
O ×2 at 0.6552 0.0163 0.8754; neighbours 2 Te at 1.93–2.05 Å
O ×2 at 0.0602 0.8211 0.0359; neighbours 1 Te at 1.87 Å, 1 Er at 2.28 Å
O ×2 at 0.8781 0.5089 0.1086; neighbours 1 Te at 1.88 Å, 2 Er at 2.29–2.73 Å
O ×2 at 0.3122 0.7351 0.2886; neighbours 1 Te at 1.86 Å, 2 Er at 2.27–2.36 Å
O ×2 at 0.4638 0.1924 0.5189; neighbours 2 Te at 1.91–2.12 Å
O ×2 at 0.0637 0.2669 0.2817; neighbours 2 Te at 1.94–1.96 Å
O ×2 at 0.3318 0.2239 0.7775; neighbours 1 Te at 1.86 Å, 2 Er at 2.23–2.52 Å
O ×2 at 0.6703 0.2587 0.2313; neighbours 1 Te at 1.86 Å, 1 Er at 2.29 Å
O ×2 at 0.7641 0.5052 0.8130; neighbours 1 Te at 1.86 Å, 2 Er at 2.28–2.34 Å
O ×2 at 0.4650 0.6722 0.9972; neighbours 1 Te at 1.89 Å, 2 Er at 2.29–2.58 Å
O ×2 at 0.9388 0.9829 0.3109; neighbours 1 Te at 1.85 Å, 1 Er at 2.18 Å
Volume 300.1 Å³ per formula unit, formation energy -38.71 eV per formula unit

### Er2TeO6
Space group P321 (No. 150), 27 atoms in the conventional cell
Cell: a = 8.985 Å, c = 5.150 Å
Er ×3 at 0.0000 0.6175 0.0000; neighbours 6 O at 2.22–2.34 Å
Er ×3 at 0.2804 0.0000 0.5000; neighbours 8 O at 2.18–3.15 Å
Te ×2 at 0.3333 0.6667 0.4971; neighbours 6 O at 1.92 Å
Te ×1 at 0.0000 0.0000 0.0000; neighbours 6 O at 1.91 Å
O ×6 at 0.0761 0.8765 0.7885; neighbours 1 Te at 1.91 Å, 3 Er at 2.18–3.15 Å
O ×6 at 0.2258 0.7613 0.2829; neighbours 1 Te at 1.92 Å, 2 Er at 2.24–2.30 Å
O ×6 at 0.1331 0.5426 0.7099; neighbours 1 Te at 1.92 Å, 2 Er at 2.22–2.31 Å
Volume 120.0 Å³ per formula unit, formation energy -25.76 eV per formula unit
Same arrangement of atoms: Y2TeO6, Ho2TeO6

### Er2TiO5
Space group Cm (No. 8), 128 atoms in the conventional cell
Cell: a = 12.652 Å, b = 7.196 Å, c = 17.564 Å, β = 91.16 °
Er ×2 at 0.1575 0.5000 0.1790; neighbours 7 O at 2.18–2.37 Å
Er ×2 at 0.4888 0.0000 0.9955; neighbours 8 O at 2.20–3.11 Å
Er ×2 at 0.1728 0.0000 0.1525; neighbours 7 O at 2.09–3.09 Å
Er ×4 at 0.4151 0.2443 0.1664; neighbours 7 O at 2.24–2.64 Å
Er ×2 at 0.4821 0.5000 0.5151; neighbours 7 O at 2.12–2.42 Å
Er ×2 at 0.0236 0.0000 0.9918; neighbours 7 O at 2.10–3.15 Å
Er ×2 at 0.4995 0.0000 0.5065; neighbours 6 O at 2.11–2.65 Å
Er ×4 at 0.2365 0.7420 0.5056; neighbours 7 O at 2.18–2.60 Å
Er ×2 at 0.3156 0.0000 0.3274; neighbours 6 O at 2.13–2.52 Å
Er ×2 at 0.3204 0.5000 0.3405; neighbours 7 O at 2.17–2.49 Å
Er ×2 at 0.3290 0.5000 0.8463; neighbours 7 O at 2.16–2.48 Å
Er ×4 at 0.0693 0.2517 0.8239; neighbours 7 O at 2.20–2.55 Å
Er ×2 at 0.1525 0.5000 0.6723; neighbours 7 O at 2.14–2.44 Å
Ti ×4 at 0.2487 0.2609 0.0027; neighbours 6 O at 1.84–2.21 Å
Ti ×4 at 0.0818 0.2468 0.3346; neighbours 6 O at 1.84–2.21 Å
Ti ×2 at 0.1633 0.0000 0.6725; neighbours 6 O at 1.92–2.07 Å
Ti ×4 at 0.4075 0.2462 0.6643; neighbours 6 O at 1.87–2.14 Å
Ti ×2 at 0.3351 0.0000 0.8362; neighbours 6 O at 1.83–2.24 Å
O ×2 at 0.2031 0.0000 0.0249; neighbours 2 Ti at 2.00 Å, 2 Er at 2.28–2.33 Å
O ×4 at 0.0825 0.7804 0.2093; neighbours 3 Er at 2.20–2.30 Å, 1 Ti at 2.21 Å
O ×4 at 0.4171 0.2747 0.0376; neighbours 1 Ti at 2.21 Å, 3 Er at 2.27–2.30 Å
O ×4 at 0.4380 0.7700 0.3162; neighbours 1 Ti at 1.85 Å, 3 Er at 2.28–2.64 Å
O ×2 at 0.0040 0.5000 0.1205; neighbours 4 Er at 2.18–2.25 Å
O ×2 at 0.1358 0.5000 0.3096; neighbours 2 Ti at 2.00 Å, 2 Er at 2.32–2.39 Å
O ×4 at 0.4035 0.7789 0.5470; neighbours 1 Ti at 2.07 Å, 3 Er at 2.13–2.31 Å
O ×2 at 0.3388 0.5000 0.2149; neighbours 4 Er at 2.22–2.37 Å
O ×4 at 0.2352 0.7153 0.1064; neighbours 1 Ti at 1.84 Å, 3 Er at 2.24–2.51 Å
O ×2 at 0.3221 0.0000 0.2064; neighbours 4 Er at 2.09–2.24 Å
O ×4 at 0.2448 0.7648 0.3797; neighbours 3 Er at 2.13–2.25 Å, 1 Ti at 2.20 Å
O ×4 at 0.2605 0.2247 0.6525; neighbours 2 Ti at 1.87–2.07 Å, 2 Er at 2.44–2.60 Å
O ×2 at 0.3286 0.5000 0.4638; neighbours 4 Er at 2.12–2.23 Å
O ×4 at 0.3054 0.1870 0.9028; neighbours 2 Ti at 1.83–1.98 Å, 2 Er at 2.48–3.11 Å
O ×2 at 0.4117 0.5000 0.6383; neighbours 2 Ti at 1.88 Å, 1 Er at 2.36 Å
O ×2 at 0.1165 0.0000 0.3231; neighbours 2 Ti at 1.84 Å, 2 Er at 2.52–3.09 Å
O ×2 at 0.1535 0.0000 0.5585; neighbours 1 Ti at 2.00 Å, 3 Er at 2.28–2.33 Å
O ×4 at 0.0605 0.2493 0.4430; neighbours 1 Ti at 1.93 Å, 3 Er at 2.27–2.46 Å
O ×2 at 0.1723 0.5000 0.7947; neighbours 4 Er at 2.16–2.28 Å
O ×4 at 0.0701 0.2035 0.6929; neighbours 2 Ti at 1.92–2.14 Å, 2 Er at 2.33–2.41 Å
O ×2 at 0.1557 0.5000 0.5508; neighbours 4 Er at 2.11–2.18 Å
O ×2 at 0.1980 0.0000 0.7823; neighbours 2 Ti at 1.96 Å, 2 Er at 2.55 Å
O ×4 at 0.1068 0.7219 0.9602; neighbours 1 Ti at 1.93 Å, 3 Er at 2.28–2.44 Å
O ×2 at 0.4726 0.0000 0.6556; neighbours 2 Ti at 1.96 Å, 2 Er at 2.29–2.65 Å
O ×2 at 0.4836 0.0000 0.8645; neighbours 1 Ti at 1.93 Å, 3 Er at 2.22–2.30 Å
O ×4 at 0.3949 0.2474 0.7723; neighbours 2 Ti at 1.91–2.24 Å, 2 Er at 2.37–2.39 Å
O ×2 at 0.4991 0.5000 0.8731; neighbours 4 Er at 2.10–2.20 Å
O ×2 at 0.2764 0.5000 0.9654; neighbours 2 Ti at 1.88 Å, 2 Er at 2.21–3.15 Å
Volume 99.9 Å³ per formula unit, formation energy -29.16 eV per formula unit

### Er2Ti2O7
Space group Fd-3m (No. 227), 88 atoms in the conventional cell, origin choice 2
Cell: a = 10.022 Å
Er ×16 at 0.2500 0.7500 0.5000; neighbours 8 O at 2.17–2.45 Å
Ti ×16 at 0.7500 0.7500 0.5000; neighbours 6 O at 1.95 Å
O ×8 at 0.1250 0.6250 0.6250; neighbours 4 Er at 2.17 Å
O ×48 at 0.6250 0.9190 0.1250; neighbours 2 Ti at 1.95 Å, 2 Er at 2.45 Å
Volume 125.8 Å³ per formula unit, formation energy -40.22 eV per formula unit
Same arrangement of atoms: Eu2Mo2O7, Y2Ir2O7, Cd2Ta2O7, Pb2Ta2O7

### Er2TiO5
Space group Pnma (No. 62), 32 atoms in the conventional cell
Cell: a = 10.231 Å, b = 3.655 Å, c = 11.180 Å
Er ×4 at 0.6176 0.7500 0.7765; neighbours 7 O at 2.25–2.34 Å
Er ×4 at 0.6364 0.7500 0.4440; neighbours 7 O at 2.28–2.33 Å
Ti ×4 at 0.6719 0.7500 0.1185; neighbours 5 O at 1.77–1.94 Å
O ×4 at 0.5058 0.2500 0.3945; neighbours 4 Er at 2.29–2.33 Å
O ×4 at 0.5032 0.7500 0.1528; neighbours 1 Ti at 1.77 Å, 2 Er at 2.34 Å
O ×4 at 0.7246 0.7500 0.9559; neighbours 1 Ti at 1.90 Å, 3 Er at 2.29–2.32 Å
O ×4 at 0.7461 0.2500 0.7708; neighbours 1 Ti at 1.90 Å, 3 Er at 2.25–2.28 Å
O ×4 at 0.7354 0.2500 0.1160; neighbours 2 Ti at 1.94 Å, 2 Er at 2.33 Å
Volume 104.5 Å³ per formula unit, formation energy -30.09 eV per formula unit

### Er2TiO5
Space group Cmcm (No. 63), 32 atoms in the conventional cell
Cell: a = 4.030 Å, b = 10.904 Å, c = 10.341 Å
Er ×8 at 0.0000 0.3568 0.9292; neighbours 6 O at 2.16–2.36 Å
Ti ×4 at 0.0000 0.3301 0.2500; neighbours 6 O at 1.85–2.10 Å
O ×8 at 0.0000 0.4494 0.3773; neighbours 1 Ti at 1.85 Å, 2 Er at 2.18–2.24 Å
O ×8 at 0.5000 0.2895 0.9077; neighbours 1 Ti at 2.09 Å, 3 Er at 2.16–2.32 Å
O ×4 at 0.0000 0.2232 0.7500; neighbours 2 Ti at 2.10 Å, 2 Er at 2.36 Å
Volume 113.6 Å³ per formula unit, formation energy -29.28 eV per formula unit